# Crystal structures (computed, from a machine-learned potential, ±1.5 kcal/mol per atom)

Li6MnV3P6O24
Space group P1 (No. 1), 80 atoms in the conventional cell
Cell: a = 8.342 Å, b = 8.611 Å, c = 11.881 Å, α = 89.00 °, β = 88.78 °, γ = 89.61 °
Li: neighbours 4 to 5 O at 1.88–2.47 Å
Mn: neighbours 6 O at 1.85–2.27 Å
V: neighbours 6 O at 1.87–2.14 Å
P: neighbours 4 O at 1.51–1.56 Å
O: neighbours 1 P at 1.51–1.56 Å, 0 to 1 V at 1.87–2.14 Å, 0 to 1 Mn at 1.85–2.27 Å, 0 to 2 Li at 1.88–2.47 Å
Volume 426.5 Å³ per formula unit, formation energy -2400 kcal/mol

Ac2ZnHg
Space group Fm-3m (No. 225), 16 atoms in the conventional cell
Cell: a = 7.863 Å
Ac ×8 at 0.7500 0.2500 0.7500
Zn ×4 at 0.5000 0.0000 0.0000
Hg ×4 at 0.0000 0.5000 0.5000
Volume 121.5 Å³ per formula unit, formation energy -37 kcal/mol
Same arrangement of atoms: BeIr2Si, Ce2AgSn, Pm2PdGe, LiAg2Si

Li3Mn4B4O12
Space group P1 (No. 1), 23 atoms in the conventional cell
Cell: a = 5.164 Å, b = 6.037 Å, c = 8.849 Å, α = 72.19 °, β = 88.44 °, γ = 64.81 °
Li ×1 at 0.8302 0.6568 0.8980
Li ×1 at 0.3248 0.6811 0.3801
Li ×1 at 0.6858 0.3130 0.6128
Mn ×1 at 0.2004 0.2368 0.8119
Mn ×1 at 0.2984 0.7566 0.7004
Mn ×1 at 0.7023 0.2480 0.2798
Mn ×1 at 0.8111 0.7480 0.2038
B ×1 at 0.7009 0.2352 0.9630
B ×1 at 0.8033 0.7418 0.5355
B ×1 at 0.1846 0.2824 0.4641
B ×1 at 0.3059 0.7461 0.0366
O ×1 at 0.9229 0.2914 0.9803
O ×1 at 0.5440 0.3178 0.8168
O ×1 at 0.4170 0.8230 0.8976
O ×1 at 0.9484 0.6812 0.6814
O ×1 at 0.5626 0.7056 0.5229
O ×1 at 0.9154 0.8285 0.3947
O ×1 at 0.0939 0.1734 0.6035
O ×1 at 0.4384 0.3003 0.4638
O ×1 at 0.9966 0.3858 0.3235
O ×1 at 0.6109 0.1109 0.1025
O ×1 at 0.4656 0.6753 0.1805
O ×1 at 0.0509 0.7294 0.0298
Volume 235.9 Å³ per formula unit, formation energy -1290 kcal/mol

Ti2VNi9
Space group P-6m2 (No. 187), 48 atoms in the conventional cell
Cell: a = 5.056 Å, c = 24.834 Å
Ti ×2 at 0.3333 0.6667 0.6668
Ti ×2 at 0.0000 0.0000 0.9169
Ti ×2 at 0.0000 0.0000 0.5839
Ti ×2 at 0.0000 0.0000 0.2502
V ×2 at 0.6667 0.3333 0.8336
V ×1 at 0.6667 0.3333 0.5000
V ×1 at 0.3333 0.6667 0.0000
Ni ×6 at 0.1712 0.8288 0.8339
Ni ×3 at 0.1711 0.8289 0.5000
Ni ×3 at 0.8286 0.1714 0.0000
Ni ×6 at 0.8283 0.1717 0.6669
Ni ×6 at 0.9999 0.4999 0.9169
Ni ×6 at 0.9972 0.4986 0.5824
Ni ×6 at 0.9974 0.4987 0.2486
Volume 137.5 Å³ per formula unit, formation energy -101 kcal/mol